Mixtures of solids and their lowest-energy products at 0 K (calculated, machine-learned potential)

3 Rb2O + Nb = 5 Rb + RbNbO3
Formation energies (kcal/mol): Rb2O -77.43; Nb 0.00; Rb 0.00; RbNbO3 -312.71.
ΔE = 5×(0.00) + 1×(-312.71) − 3×(-77.43) − 1×(0.00) ≈ -80 ± 5 kcal/mol

In2Se3 + ThSe2: no products of lower energy found

RuF4 + 2 Ni = Ru + 2 NiF2
Formation energies (kcal/mol): RuF4 -190; Ni 0; Ru 0; NiF2 -158.
ΔE = 1×(0) + 2×(-158) − 1×(-190) − 2×(0) = -126 ± 3 kcal/mol

3 OsS2 + 4 In = 3 Os + 2 In2S3
Formation energies (kcal/mol): OsS2 -33; In 0; Os 0; In2S3 -85.
ΔE = 3×(0) + 2×(-85) − 3×(-33) − 4×(0) = -71 ± 10 kcal/mol

Rb2O + GeO2 = Rb2GeO3
Formation energies (kcal/mol): Rb2O -77.43; GeO2 -138.63; Rb2GeO3 -279.53.
ΔE = 1×(-279.53) − 1×(-77.43) − 1×(-138.63) ≈ -63 ± 2 kcal/mol

12 GeS + 4 CoS = Ge + 5 GeS2 + 2 Co2Ge3S3
Formation energies (kcal/mol): GeS -14.1; CoS -19.7; Ge 0.0; GeS2 -30.5; Co2Ge3S3 -90.3.
ΔE = 1×(0.0) + 5×(-30.5) + 2×(-90.3) − 12×(-14.1) − 4×(-19.7) ≈ -85 ± 30 kcal/mol

CaCl2 + TbCl3: no products of lower energy found

NdN + Mn: no products of lower energy found


Relaxed crystal structures (±0.04 eV per atom)

Rb2Te3O12
Space group P-1 (No. 2), 17 atoms in the conventional cell
Cell: a = 6.505 Å, b = 7.086 Å, c = 7.185 Å, α = 65.49 °, β = 63.29 °, γ = 63.60 °
Rb ×2 at 0.3934 0.3590 0.8749; neighbours 12 O at 2.71–3.74 Å
Te ×1 at 0.5000 0.0000 0.5000; neighbours 6 O at 1.88–1.97 Å
Te ×1 at 0.0000 0.5000 0.5000; neighbours 6 O at 1.80–2.05 Å
Te ×1 at 0.0000 0.0000 0.5000; neighbours 6 O at 1.89–1.98 Å
O ×2 at 0.8557 0.2991 0.4934; neighbours 2 Te at 1.89–2.05 Å, 2 Rb at 3.03–3.25 Å
O ×2 at 0.3059 0.8229 0.7496; neighbours 1 O at 1.45 Å, 1 Te at 1.97 Å, 2 Rb at 2.88–3.52 Å
O ×2 at 0.3177 0.0334 0.3309; neighbours 2 Te at 1.93 Å, 2 Rb at 3.10–3.12 Å
O ×2 at 0.8238 0.4712 0.7817; neighbours 1 Te at 1.80 Å, 3 Rb at 2.71–3.74 Å
O ×2 at 0.0517 0.9400 0.7727; neighbours 1 O at 1.45 Å, 1 Te at 1.98 Å, 2 Rb at 3.64–3.70 Å
O ×2 at 0.2835 0.2545 0.5874; neighbours 2 Te at 1.88–2.03 Å, 1 Rb at 2.90 Å
Volume 255.2 Å³ per formula unit, formation energy -18.03 eV per formula unit

Rb2U3Te2O14
Space group P-1 (No. 2), 21 atoms in the conventional cell
Cell: a = 6.970 Å, b = 7.131 Å, c = 8.068 Å, α = 105.98 °, β = 101.63 °, γ = 98.93 °
Rb ×2 at 0.7032 0.3878 0.8308; neighbours 9 O at 2.85–3.74 Å
U ×1 at 0.0000 0.0000 0.0000; neighbours 6 O at 1.82–2.32 Å
U ×2 at 0.3965 0.8296 0.7635; neighbours 7 O at 1.81–2.45 Å
Te ×2 at 0.8402 0.6797 0.5154; neighbours 3 O at 1.86–1.88 Å
O ×2 at 0.0355 0.7941 0.7343; neighbours 1 Te at 1.88 Å, 2 U at 2.32–2.45 Å
O ×2 at 0.6374 0.7390 0.6251; neighbours 1 Te at 1.86 Å, 1 U at 2.28 Å, 2 Rb at 3.40–3.74 Å
O ×2 at 0.8072 0.4132 0.5124; neighbours 1 Te at 1.87 Å, 1 U at 2.41 Å, 1 Rb at 2.85 Å
O ×2 at 0.3195 0.9888 0.0271; neighbours 3 U at 2.21–2.33 Å, 1 Rb at 3.19 Å
O ×2 at 0.3798 0.0343 0.6732; neighbours 1 U at 1.81 Å, 1 Rb at 2.89 Å
O ×2 at 0.3952 0.6094 0.8383; neighbours 1 U at 1.83 Å, 2 Rb at 2.86–2.88 Å
O ×2 at 0.0389 0.2181 0.9245; neighbours 1 U at 1.82 Å, 2 Rb at 2.86–3.00 Å
Volume 368.1 Å³ per formula unit, formation energy -54.57 eV per formula unit

Rb2W3TeO12
Space group P31c (No. 159), 36 atoms in the conventional cell
Cell: a = 7.291 Å, c = 12.020 Å
Rb ×2 at 0.3333 0.6667 0.8845; neighbours 12 O at 2.92–3.75 Å
Rb ×2 at 0.6667 0.3333 0.0064; neighbours 15 O at 2.90–3.68 Å
Te ×2 at 0.0000 0.0000 0.4278; neighbours 3 O at 1.87 Å
W ×6 at 0.6601 0.8016 0.1706; neighbours 6 O at 1.74–2.10 Å
O ×6 at 0.2017 0.8041 0.3114; neighbours 1 W at 1.74 Å, 2 Rb at 2.90–3.75 Å
O ×6 at 0.1297 0.8681 0.0014; neighbours 1 Te at 1.87 Å, 1 W at 2.10 Å, 3 Rb at 2.92–3.68 Å
O ×6 at 0.9135 0.4627 0.6286; neighbours 2 W at 1.83–2.04 Å, 2 Rb at 3.03–3.32 Å
O ×6 at 0.2495 0.1289 0.1823; neighbours 2 W at 1.82–2.05 Å, 2 Rb at 3.38–3.58 Å
Volume 276.7 Å³ per formula unit, formation energy -38.31 eV per formula unit

RbYTe2O6
Space group Pnma (No. 62), 40 atoms in the conventional cell
Cell: a = 13.639 Å, b = 6.045 Å, c = 8.485 Å
Rb ×4 at 0.6378 0.7500 0.5103; neighbours 10 O at 2.91–3.43 Å
Y ×4 at 0.9110 0.7500 0.2840; neighbours 6 O at 2.24–2.28 Å
Te ×4 at 0.8057 0.2500 0.5052; neighbours 3 O at 1.86 Å
Te ×4 at 0.5790 0.2500 0.2179; neighbours 3 O at 1.85 Å
O ×8 at 0.8042 0.4866 0.3658; neighbours 1 Te at 1.86 Å, 1 Y at 2.27 Å, 2 Rb at 3.03–3.43 Å
O ×4 at 0.6716 0.2500 0.5508; neighbours 1 Te at 1.87 Å, 1 Y at 2.28 Å, 2 Rb at 3.08 Å
O ×8 at 0.5123 0.4864 0.3064; neighbours 1 Te at 1.85 Å, 1 Y at 2.24 Å, 2 Rb at 2.91–2.94 Å
O ×4 at 0.5181 0.2500 0.0219; neighbours 1 Te at 1.86 Å, 1 Y at 2.24 Å
Volume 174.9 Å³ per formula unit, formation energy -21.20 eV per formula unit

Rb2Ti4O9
Space group C2/m (No. 12), 60 atoms in the conventional cell
Cell: a = 18.816 Å, b = 3.798 Å, c = 12.001 Å, β = 106.40 °
Rb ×4 at 0.9156 0.5000 0.4166; neighbours 10 O at 2.82–3.34 Å
Rb ×4 at 0.9777 0.5000 0.1675; neighbours 9 O at 2.79–3.67 Å
Ti ×4 at 0.7473 0.5000 0.6664; neighbours 6 O at 1.74–2.25 Å
Ti ×4 at 0.7950 0.0000 0.1032; neighbours 6 O at 1.78–2.17 Å
Ti ×4 at 0.6647 0.5000 0.1247; neighbours 6 O at 1.76–2.19 Å
Ti ×4 at 0.6257 0.5000 0.3600; neighbours 6 O at 1.71–2.31 Å
O ×4 at 0.7320 0.5000 0.3000; neighbours 4 Ti at 1.96–2.31 Å, 1 Rb at 3.34 Å
O ×4 at 0.6640 0.5000 0.7440; neighbours 2 Ti at 1.78–2.04 Å, 4 Rb at 2.82–3.67 Å
O ×4 at 0.8742 0.0000 0.0374; neighbours 2 Ti at 1.87 Å, 2 Rb at 2.85 Å
O ×4 at 0.6938 0.0000 0.1424; neighbours 4 Ti at 1.97–2.25 Å
O ×4 at 0.5391 0.5000 0.3800; neighbours 1 Ti at 1.71 Å, 6 Rb at 3.02–3.13 Å
O ×4 at 0.6861 0.5000 0.5276; neighbours 2 Ti at 1.74–2.01 Å, 2 Rb at 2.91 Å
O ×4 at 0.7691 0.5000 0.0781; neighbours 4 Ti at 1.96–2.19 Å
O ×4 at 0.8475 0.5000 0.6427; neighbours 3 Ti at 1.97–1.98 Å, 2 Rb at 3.31–3.43 Å
O ×4 at 0.5884 0.5000 0.1821; neighbours 2 Ti at 1.76–2.05 Å, 2 Rb at 2.79 Å
Volume 205.7 Å³ per formula unit, formation energy -46.38 eV per formula unit

Rb4TiO4
Space group P-1 (No. 2), 18 atoms in the conventional cell
Cell: a = 6.628 Å, b = 6.683 Å, c = 9.819 Å, α = 72.05 °, β = 79.28 °, γ = 66.20 °
Rb ×2 at 0.2425 0.7665 0.0361; neighbours 4 O at 2.73–2.81 Å
Rb ×2 at 0.2800 0.5074 0.4392; neighbours 5 O at 2.74–2.97 Å
Rb ×2 at 0.2511 0.4126 0.8425; neighbours 6 O at 2.76–3.64 Å
Rb ×2 at 0.2146 0.9672 0.6251; neighbours 6 O at 2.80–3.30 Å
Ti ×2 at 0.2683 0.1573 0.2475; neighbours 4 O at 1.83 Å
O ×2 at 0.1233 0.1681 0.1024; neighbours 1 Ti at 1.83 Å, 5 Rb at 2.73–3.30 Å
O ×2 at 0.0510 0.2924 0.3719; neighbours 1 Ti at 1.83 Å, 5 Rb at 2.74–2.92 Å
O ×2 at 0.4462 0.3236 0.1874; neighbours 1 Ti at 1.84 Å, 6 Rb at 2.75–3.64 Å
O ×2 at 0.5662 0.1329 0.6574; neighbours 1 Ti at 1.84 Å, 5 Rb at 2.82–3.05 Å
Volume 188.8 Å³ per formula unit, formation energy -20.16 eV per formula unit

Rb2TiO3
Space group Cmce (No. 64), 48 atoms in the conventional cell
Cell: a = 5.985 Å, b = 11.842 Å, c = 13.232 Å
Rb ×8 at 0.5000 0.1310 0.0744; neighbours 7 O at 2.83–3.03 Å
Rb ×8 at 0.5000 0.0576 0.6373; neighbours 7 O at 2.86–3.37 Å
Ti ×8 at 0.0000 0.2459 0.6692; neighbours 4 O at 1.76–1.88 Å
O ×8 at 0.2500 0.2789 0.7500; neighbours 2 Ti at 1.88 Å, 4 Rb at 2.96–3.37 Å
O ×8 at 0.5000 0.1009 0.8621; neighbours 1 Ti at 1.77 Å, 5 Rb at 2.83–3.04 Å
O ×8 at 0.0000 0.3319 0.5603; neighbours 1 Ti at 1.76 Å, 5 Rb at 2.86–3.03 Å
Volume 117.2 Å³ per formula unit, formation energy -15.71 eV per formula unit

Rb6Ti2O7
Space group P2_1/c (No. 14), 30 atoms in the conventional cell
Cell: a = 6.795 Å, b = 9.557 Å, c = 11.580 Å, β = 123.79 °
Rb ×4 at 0.0936 0.7908 0.2176; neighbours 7 O at 2.82–3.73 Å
Rb ×4 at 0.4542 0.6511 0.5738; neighbours 7 O at 2.85–3.72 Å
Rb ×4 at 0.7032 0.5243 0.9498; neighbours 6 O at 2.77–3.53 Å
Ti ×4 at 0.8155 0.8597 0.8679; neighbours 4 O at 1.80–1.89 Å
O ×2 at 0.0000 0.0000 0.0000; neighbours 2 Ti at 1.89 Å, 4 Rb at 2.99–3.07 Å
O ×4 at 0.2495 0.0918 0.2997; neighbours 1 Ti at 1.80 Å, 5 Rb at 2.79–3.03 Å
O ×4 at 0.0016 0.2941 0.0730; neighbours 1 Ti at 1.80 Å, 6 Rb at 2.77–3.72 Å
O ×4 at 0.4532 0.3328 0.6376; neighbours 1 Ti at 1.81 Å, 7 Rb at 2.82–3.73 Å
Volume 312.5 Å³ per formula unit, formation energy -36.11 eV per formula unit


Median bond lengths in relaxed crystals

bond     neighbours  average length, median (Å)  average length, middle 80% (Å)  crystals  example
Rb(I)–O  3           2.82                        2.79–2.85                       4         Rb2O
Rb(I)–O  4           2.85                        2.78–2.90                       15        Rb2O
Rb(I)–O  5           2.89                        2.75–3.12                       11        Rb2O
Rb(I)–O  6           2.91                        2.32–3.03                       17        Rb8NaBaAl11Si13O48
Rb(I)–O  8           3.00                        2.90–3.13                       7         RbPO3
Rb(I)–O  9           3.06                        3.06–3.21                       5         Rb6Si10O23
Rb(I)–O  12          3.19                        2.99–3.44                       8         Rb2Zr2O5


Crystal structures of RbPO3 (±3 kJ/mol)

A) P2_1, 96.5 Å³ per formula unit, energy above the lowest 499.4 kJ/mol
   Rb: 7 to 10 O at 2.68–3.75 Å
   P: 2 O at 1.49–1.51 Å, 2 P at 2.26–2.29 Å
   O: 0 to 1 P at 1.49–1.51 Å, 2 to 4 Rb at 2.68–3.75 Å, 0 to 1 O at 1.20 Å
B) P2_1/c, 80.7 Å³ per formula unit, energy above the lowest 0.0 kJ/mol
   Rb: 10 O at 2.87–3.72 Å
   P: 4 O at 1.48–1.61 Å
   O: 1 to 2 P at 1.48–1.61 Å, 2 to 4 Rb at 2.87–3.72 Å
C) P2_1/c, 87.1 Å³ per formula unit, energy above the lowest 1.4 kJ/mol
   Rb: 8 O at 2.81–3.75 Å
   P: 4 O at 1.48–1.62 Å
   O: 1 to 2 P at 1.48–1.62 Å, 1 to 4 Rb at 2.81–3.75 Å
D) Pnma, 85.9 Å³ per formula unit, energy above the lowest 6.2 kJ/mol
   Rb: 8 O at 2.84–3.39 Å
   P: 4 O at 1.48–1.61 Å
   O: 1 to 2 P at 1.48–1.61 Å, 2 to 3 Rb at 2.84–3.39 Å
E) P1, 87.2 Å³ per formula unit, energy above the lowest 4.5 kJ/mol
   Rb: 9 O at 2.83–3.75 Å
   P: 4 O at 1.48–1.61 Å
   O: 1 to 2 P at 1.48–1.61 Å, 2 to 4 Rb at 2.83–3.75 Å


Crystal structures of Rb3P11 (±7 meV/atom)

A) P-1, 323.1 Å³ per formula unit, energy above the lowest 168 meV/atom
   Rb: 7 to 11 P at 3.26–4.05 Å, 2 to 9 Rb at 3.42–5.34 Å
   P: 2 to 4 P at 2.18–2.47 Å, 0 to 5 Rb at 3.26–4.05 Å

B) P-1, 326.4 Å³ per formula unit, energy above the lowest 197 meV/atom
   Rb: 9 to 10 P at 3.27–3.97 Å, 2 to 9 Rb at 3.42–5.36 Å
   P: 2 to 4 P at 2.14–2.47 Å, 0 to 5 Rb at 3.27–3.97 Å

C) Pbcn, 397.9 Å³ per formula unit, energy above the lowest 0 meV/atom
   Rb: 9 P at 3.38–3.99 Å, 6 Rb at 4.59–5.20 Å
   P: 2 to 3 P at 2.16–2.25 Å, 2 to 3 Rb at 3.38–3.99 Å


Crystal structures of RbPO4 (±4 kJ/mol)

a) P-1, 99.8 Å³ per formula unit, relative energy 0.0 kJ/mol; a = 8.615 Å, b = 9.292 Å, c = 9.441 Å, α = 61.2 °, β = 67.0 °, γ = 70.3 °
   Rb: 9 to 11 O at 2.81–3.75 Å
   P: 4 O at 1.47–1.62 Å
   O: 0 to 2 P at 1.47–1.62 Å, 1 to 4 Rb at 2.81–3.75 Å, 0 to 1 O at 1.20 Å

b) I4_1/amd, 113.8 Å³ per formula unit, relative energy 255.0 kJ/mol; a = 7.713 Å, c = 7.650 Å
   Rb: 8 O at 2.87–3.01 Å
   P: 4 O at 1.53 Å
   O: 1 P at 1.53 Å, 2 Rb at 2.87–3.01 Å

c) P2_1/m, 104.1 Å³ per formula unit, relative energy 244.0 kJ/mol; a = 4.953 Å, b = 5.904 Å, c = 7.431 Å, β = 106.7 °
   Rb: 11 O at 2.86–3.47 Å
   P: 4 O at 1.52 Å
   O: 1 P at 1.52 Å, 2 to 3 Rb at 2.86–3.47 Å


Crystal structures of RbMgPO4 (±7 meV/atom)

1) Pna2_1, 109.0 Å³ per formula unit, energy above the lowest 3 meV/atom
   Rb: 11 O at 2.84–3.58 Å
   Mg: 4 O at 1.90–1.94 Å
   P: 4 O at 1.52 Å
   O: 1 P at 1.52 Å, 1 Mg at 1.90–1.94 Å, 2 to 3 Rb at 2.84–3.58 Å

2) Pna2_1, 107.9 Å³ per formula unit, energy above the lowest 0 meV/atom
   Rb: 9 to 11 O at 2.76–3.74 Å
   Mg: 4 to 5 O at 1.90–2.20 Å
   P: 4 O at 1.53–1.56 Å
   O: 1 P at 1.53–1.56 Å, 1 to 2 Mg at 1.90–2.20 Å, 2 to 3 Rb at 2.76–3.74 Å

3) P-1, 108.8 Å³ per formula unit, energy above the lowest 3 meV/atom
   Rb: 11 O at 2.84–3.56 Å
   Mg: 4 O at 1.90–1.94 Å
   P: 4 O at 1.52–1.54 Å
   O: 1 P at 1.52–1.54 Å, 1 Mg at 1.90–1.94 Å, 2 to 3 Rb at 2.84–3.56 Å